# Polymorphs of Hf2Pd2In (computed, ±3 kJ/mol)

A) P4_2/mnm, 92.2 Å³ per formula unit, energy above the lowest 0.0 kJ/mol
   Hf: 6 Pd at 2.71–2.84 Å, 7 Hf at 3.16–4.10 Å, 4 In at 3.27 Å
   Hf: 6 Pd at 2.72–2.78 Å, 4 In at 3.18 Å, 7 Hf at 3.43–4.10 Å
   In: 4 Pd at 2.89 Å, 8 Hf at 3.18–3.27 Å, 2 In at 3.41 Å
   Pd: 2 Pd at 2.71–2.96 Å, 6 Hf at 2.71–2.84 Å, 2 In at 2.89 Å
B) P4/mbm, 92.5 Å³ per formula unit, energy above the lowest 5.0 kJ/mol
   Hf: 6 Pd at 2.71–2.79 Å, 4 In at 3.23 Å, 7 Hf at 3.36–3.91 Å
   In: 4 Pd at 2.91 Å, 8 Hf at 3.23 Å, 2 In at 3.36 Å
   Pd: 6 Hf at 2.71–2.79 Å, 3 Pd at 2.72–3.36 Å, 2 In at 2.91 Å

* * *

# Polymorphs of Hf2TcCu (±0.6 kcal/mol)

A) Fm-3m, 67.8 Å³ per formula unit, energy above the lowest 0.0 kcal/mol; a = 6.474 Å
   Hf (0.750, 0.750, 0.750): 4 Cu at 2.80 Å, 4 Tc at 2.80 Å, 6 Hf at 3.24 Å
   Cu (0.000, 0.000, 0.000): 8 Hf at 2.80 Å, 6 Tc at 3.24 Å
   Tc (0.000, 0.500, 0.000): 8 Hf at 2.80 Å, 6 Cu at 3.24 Å

B) P4/mmm, 67.5 Å³ per formula unit, energy above the lowest 0.0 kcal/mol; a = 4.530 Å, c = 3.291 Å
   Hf (0.000, 0.500, 0.000): 4 Cu at 2.80 Å, 4 Tc at 2.80 Å, 6 Hf at 3.20–3.29 Å
   Cu (0.500, 0.500, 0.500): 8 Hf at 2.80 Å, 4 Tc at 3.20 Å, 2 Cu at 3.29 Å
   Tc (0.000, 0.000, 0.500): 8 Hf at 2.80 Å, 4 Cu at 3.20 Å, 2 Tc at 3.29 Å

* * *

# Polymorphs of Hf2TcNi

A) P4/mmm, 66.0 Å³ per formula unit, relative energy 0.0 kcal/mol; a = 4.496 Å, c = 3.267 Å
   Hf (0.500, 0.000, 0.000): 4 Ni at 2.78 Å, 4 Tc at 2.78 Å, 6 Hf at 3.18–3.27 Å
   Tc (0.000, 0.000, 0.500): 8 Hf at 2.78 Å, 4 Ni at 3.18 Å, 2 Tc at 3.27 Å
   Ni (0.500, 0.500, 0.500): 8 Hf at 2.78 Å, 4 Tc at 3.18 Å
B) Fm-3m, 66.1 Å³ per formula unit, relative energy 0.3 kcal/mol; a = 6.418 Å
   Hf (0.250, 0.750, 0.250): 4 Ni at 2.78 Å, 4 Tc at 2.78 Å, 6 Hf at 3.21 Å
   Tc (0.000, 0.000, 0.500): 8 Hf at 2.78 Å, 6 Ni at 3.21 Å
   Ni (0.000, 0.000, 0.000): 8 Hf at 2.78 Å, 6 Tc at 3.21 Å